## Crystal structures (calculated, ±1.5 kcal/mol per atom)

Ba2MgCu3LaO7
Space group Imm2 (No. 44), 28 atoms in the conventional cell
Cell: a = 3.738 Å, b = 3.905 Å, c = 28.262 Å
Ba ×2 at 0.5000 0.0000 0.8604; neighbours 4 O at 2.55 Å
Ba ×2 at 0.0000 0.5000 0.2108; neighbours 10 O at 2.70–3.35 Å
La ×2 at 0.0000 0.5000 0.0736; neighbours 8 O at 2.27–3.29 Å
Mg ×2 at 0.0000 0.5000 0.9538; neighbours 6 O at 2.09–2.58 Å
Cu ×2 at 0.5000 0.0000 0.2855; neighbours 3 O at 1.99–2.04 Å
Cu ×2 at 0.5000 0.0000 0.9945; neighbours 4 O at 1.91–2.05 Å
Cu ×2 at 0.5000 0.0000 0.1403; neighbours 5 O at 1.97–2.06 Å
O ×2 at 0.0000 0.0000 0.9801; neighbours 2 Cu at 1.91 Å, 2 Mg at 2.09 Å, 2 La at 3.29 Å
O ×2 at 0.0000 0.0000 0.1144; neighbours 2 Cu at 2.01 Å, 2 La at 2.27 Å, 2 Ba at 3.35 Å
O ×2 at 0.5000 0.5000 0.0168; neighbours 2 Cu at 2.05 Å, 2 La at 2.46 Å, 2 Mg at 2.58 Å
O ×2 at 0.5000 0.5000 0.1313; neighbours 2 Cu at 1.97 Å, 2 La at 2.48 Å, 2 Ba at 2.92 Å
O ×2 at 0.5000 0.5000 0.9182; neighbours 2 Mg at 2.12 Å, 2 Ba at 2.55 Å
O ×2 at 0.5000 0.0000 0.2133; neighbours 2 Cu at 2.04–2.06 Å, 4 Ba at 2.70 Å
O ×2 at 0.5000 0.5000 0.2991; neighbours 2 Cu at 1.99 Å, 4 Ba at 2.55–3.12 Å
Volume 206.3 Å³ per formula unit, formation energy -676 kcal/mol

---

RbMo9S9
Space group P6_3/m (No. 176), 38 atoms in the conventional cell
Cell: a = 8.699 Å, c = 13.097 Å
Rb ×2 at 0.3333 0.6667 0.7500; neighbours 9 S at 3.33–3.38 Å
Mo ×6 at 0.8096 0.8401 0.7500; neighbours 4 S at 2.46–2.54 Å, 6 Mo at 2.67 Å
Mo ×12 at 0.8075 0.8391 0.4168; neighbours 4 S at 2.47–2.54 Å, 6 Mo at 2.67–2.69 Å
S ×6 at 0.9405 0.6463 0.7500; neighbours 4 Mo at 2.46–2.54 Å, 1 Rb at 3.33 Å
S ×12 at 0.9422 0.6471 0.4164; neighbours 4 Mo at 2.47–2.54 Å, 1 Rb at 3.38 Å
Volume 429.2 Å³ per formula unit, formation energy -290 kcal/mol

---

NaHf2Sn2P5SO24
Space group P1 (No. 1), 105 atoms in the conventional cell
Cell: a = 8.534 Å, b = 8.546 Å, c = 22.710 Å, α = 89.72 °, β = 89.86 °, γ = 60.09 °
Na: neighbours 6 O at 2.41–2.84 Å
Hf: neighbours 6 O at 1.96–2.21 Å
Sn: neighbours 6 O at 1.97–2.15 Å
P: neighbours 4 O at 1.51–1.55 Å
S: neighbours 4 O at 1.45–1.48 Å
O: neighbours 0 to 1 P at 1.51–1.55 Å, 0 to 1 Hf at 1.96–2.21 Å, 0 to 1 Sn at 1.97–2.15 Å, 0 to 1 S at 1.45–1.48 Å, 0 to 1 Na at 2.41–2.84 Å
Volume 478.6 Å³ per formula unit, formation energy -2091 kcal/mol

---

Ac3Ag
Space group P6_3/mmc (No. 194), 8 atoms in the conventional cell
Cell: a = 7.548 Å, c = 5.821 Å
Ac ×6 at 0.3486 0.1743 0.7500; neighbours 4 Ag at 3.58–3.78 Å, 12 Ac at 3.60–5.16 Å
Ag ×2 at 0.6667 0.3333 0.2500; neighbours 12 Ac at 3.58–3.78 Å
Volume 143.6 Å³ per formula unit, formation energy 11 kcal/mol